Relaxed crystal structures (calculated, ±1.2 kcal/mol per atom)

### V3Al
Space group Cmmm (No. 65), 8 atoms in the conventional cell
Cell: a = 3.142 Å, b = 4.193 Å, c = 8.491 Å
Al ×2 at 0.0000 0.0000 0.5000; neighbours 4 Al at 2.62 Å, 8 V at 2.67–3.01 Å
V ×4 at 0.5000 0.0000 0.2461; neighbours 10 V at 2.61–3.14 Å, 4 Al at 2.67–3.01 Å
V ×2 at 0.0000 0.0000 0.0000; neighbours 14 V at 2.61–3.14 Å
Volume 55.9 Å³ per formula unit, formation energy -9 kcal/mol

---

### V4Al41
Space group F-43m (No. 216), 180 atoms in the conventional cell
Cell: a = 14.389 Å
Al ×16 at 0.3758 0.6242 0.1242
Al ×48 at 0.0521 0.1849 0.6849; neighbours 8 Al at 2.65–2.95 Å, 1 V at 2.82 Å
Al ×48 at 0.1974 0.5649 0.5649; neighbours 8 Al at 2.64–2.95 Å, 1 V at 2.83 Å
Al ×24 at 0.2500 0.7500 0.6103; neighbours 2 V at 2.55 Å, 10 Al at 2.69–2.85 Å
Al ×24 at 0.5000 0.5000 0.6396; neighbours 2 V at 2.55 Å, 10 Al at 2.69–2.84 Å
Al ×4 at 0.2500 0.7500 0.2500
V ×16 at 0.3750 0.6250 0.6250; neighbours 12 Al at 2.55–2.83 Å
Volume 744.7 Å³ per formula unit, formation energy -101 kcal/mol

---

### VAl3
Space group I4/mmm (No. 139), 8 atoms in the conventional cell
Cell: a = 3.754 Å, c = 8.289 Å
Al ×2 at 0.5000 0.5000 0.0000; neighbours 4 V at 2.65 Å, 8 Al at 2.80 Å
Al ×4 at 0.0000 0.5000 0.2500; neighbours 8 Al at 2.65–2.80 Å, 4 V at 2.80 Å
V ×2 at 0.5000 0.5000 0.5000; neighbours 12 Al at 2.65–2.80 Å, 4 V at 3.75 Å
Volume 58.4 Å³ per formula unit, formation energy -27 kcal/mol

---

### V4Al23
Space group P6_3/mmc (No. 194), 54 atoms in the conventional cell
Cell: a = 7.661 Å, c = 16.860 Å
Al ×4 at 0.3333 0.6667 0.6147; neighbours 3 V at 2.74 Å, 9 Al at 2.76–2.93 Å
Al ×6 at 0.1263 0.2525 0.2500; neighbours 2 V at 2.52 Å, 10 Al at 2.79–2.90 Å
Al ×12 at 0.2100 0.4199 0.0293; neighbours 10 Al at 2.70–2.96 Å, 1 V at 2.83 Å
Al ×12 at 0.1252 0.2504 0.6165; neighbours 2 V at 2.57 Å, 10 Al at 2.70–2.88 Å
Al ×12 at 0.4588 0.9176 0.1653; neighbours 2 V at 2.79 Å, 10 Al at 2.79–2.89 Å
V ×2 at 0.0000 0.0000 0.0000; neighbours 12 Al at 2.57–2.83 Å
V ×6 at 0.7818 0.5636 0.2500; neighbours 10 Al at 2.52–2.79 Å, 2 V at 2.65 Å
Volume 428.4 Å³ per formula unit, formation energy -105 kcal/mol